# Relaxed crystal structures (computed, from a machine-learned potential, ±0.03 eV per atom)

### Ca3Fe2Se6O18
Space group R-3c (No. 167), 174 atoms in the conventional cell
Cell: a = 8.493 Å, c = 38.794 Å
Ca ×18 at 0.9221 0.2555 0.4167; neighbours 8 O at 2.41–2.54 Å
Fe ×6 at 0.0000 0.0000 0.5000; neighbours 6 O at 2.00 Å
Fe ×6 at 0.6667 0.3333 0.5833; neighbours 6 O at 2.02 Å
Se ×36 at 0.3437 0.3812 0.4700; neighbours 3 O at 1.66–1.73 Å
O ×36 at 0.4462 0.2369 0.5523; neighbours 1 Se at 1.73 Å, 1 Fe at 2.02 Å, 1 Ca at 2.46 Å
O ×36 at 0.1487 0.9385 0.5312; neighbours 1 Se at 1.72 Å, 1 Fe at 2.00 Å, 1 Ca at 2.48 Å
O ×36 at 0.4987 0.3957 0.4422; neighbours 1 Se at 1.66 Å, 2 Ca at 2.41–2.54 Å
Volume 403.9 Å³ per formula unit, formation energy -49.68 eV per formula unit
Same arrangement of atoms: Sr3Fe2Se6O18

### CaFeSi2O6
Space group Pbca (No. 61), 80 atoms in the conventional cell
Cell: a = 5.422 Å, b = 18.685 Å, c = 9.723 Å
Ca ×8 at 0.0965 0.1234 0.1458; neighbours 6 O at 2.27–2.40 Å
Fe ×8 at 0.9021 0.6273 0.9998; neighbours 4 O at 1.93–2.12 Å
Si ×8 at 0.0583 0.7236 0.6688; neighbours 4 O at 1.61–1.65 Å
Si ×8 at 0.2626 0.0259 0.8316; neighbours 4 O at 1.60–1.65 Å
O ×8 at 0.3933 0.1845 0.5238; neighbours 1 Si at 1.61 Å, 1 Fe at 1.94 Å, 1 Ca at 2.29 Å
O ×8 at 0.8101 0.4321 0.0271; neighbours 1 Si at 1.60 Å, 1 Fe at 1.93 Å, 1 Ca at 2.29 Å
O ×8 at 0.2618 0.5605 0.3431; neighbours 1 Si at 1.62 Å, 1 Fe at 2.11 Å, 2 Ca at 2.27–2.38 Å
O ×8 at 0.4887 0.4513 0.2271; neighbours 2 Si at 1.65 Å
O ×8 at 0.4454 0.3100 0.6607; neighbours 1 Si at 1.62 Å, 1 Fe at 2.12 Å, 2 Ca at 2.27–2.40 Å
O ×8 at 0.7063 0.1984 0.7347; neighbours 2 Si at 1.64 Å
Volume 123.1 Å³ per formula unit, formation energy -29.19 eV per formula unit

### Ca2Fe2Si5O15
Space group P-1 (No. 2), 48 atoms in the conventional cell
Cell: a = 6.538 Å, b = 7.384 Å, c = 11.655 Å, α = 103.52 °, β = 92.74 °, γ = 93.83 °
Ca ×2 at 0.8216 0.7279 0.0446; neighbours 8 O at 2.15–3.11 Å
Ca ×2 at 0.6819 0.2712 0.4928; neighbours 8 O at 2.33–2.84 Å
Fe ×2 at 0.9246 0.9122 0.3542; neighbours 6 O at 1.88–2.24 Å
Fe ×2 at 0.8338 0.4429 0.7697; neighbours 6 O at 1.87–2.21 Å
Si ×2 at 0.4155 0.9707 0.3114; neighbours 4 O at 1.59–1.66 Å
Si ×2 at 0.3365 0.7898 0.0516; neighbours 4 O at 1.55–1.67 Å
Si ×2 at 0.1225 0.8211 0.8354; neighbours 4 O at 1.60–1.65 Å
Si ×2 at 0.3286 0.4798 0.7107; neighbours 4 O at 1.57–1.67 Å
Si ×2 at 0.1976 0.3111 0.4419; neighbours 4 O at 1.59–1.66 Å
O ×2 at 0.3702 0.1901 0.3696; neighbours 2 Si at 1.63–1.66 Å, 1 Ca at 2.39 Å
O ×2 at 0.6311 0.9551 0.3837; neighbours 1 Si at 1.63 Å, 1 Fe at 2.00 Å, 1 Ca at 2.38 Å
O ×2 at 0.2226 0.8425 0.3436; neighbours 1 Si at 1.64 Å, 2 Fe at 2.05–2.21 Å, 1 Ca at 2.33 Å
O ×2 at 0.4323 0.9409 0.1725; neighbours 2 Si at 1.59–1.65 Å
O ×2 at 0.1561 0.6529 0.0881; neighbours 1 Si at 1.64 Å, 1 Fe at 1.95 Å, 2 Ca at 2.35–2.89 Å
O ×2 at 0.5049 0.6866 0.9791; neighbours 1 Si at 1.55 Å, 1 Ca at 2.15 Å
O ×2 at 0.2731 0.6974 0.7434; neighbours 2 Si at 1.63–1.65 Å, 1 Ca at 2.84 Å
O ×2 at 0.9293 0.6878 0.8538; neighbours 1 Si at 1.60 Å, 1 Fe at 1.89 Å, 1 Ca at 2.32 Å
O ×2 at 0.0680 0.9967 0.7833; neighbours 1 Si at 1.61 Å, 1 Fe at 1.88 Å, 1 Ca at 2.54 Å
O ×2 at 0.5467 0.4332 0.7523; neighbours 1 Si at 1.57 Å, 1 Fe at 1.87 Å
O ×2 at 0.1401 0.3491 0.7441; neighbours 1 Si at 1.63 Å, 2 Fe at 2.01–2.17 Å, 1 Ca at 2.66 Å
O ×2 at 0.3328 0.4294 0.5633; neighbours 2 Si at 1.66–1.67 Å, 2 Ca at 2.45–2.71 Å
O ×2 at 0.0226 0.1664 0.4732; neighbours 1 Si at 1.63 Å, 2 Fe at 2.10–2.24 Å, 1 Ca at 2.41 Å
O ×2 at 0.1267 0.4735 0.3842; neighbours 1 Si at 1.59 Å, 1 Fe at 2.05 Å, 1 Ca at 2.33 Å
O ×2 at 0.2182 0.9158 0.9702; neighbours 2 Si at 1.64–1.67 Å, 2 Ca at 2.71–3.11 Å
Volume 272.4 Å³ per formula unit, formation energy -70.28 eV per formula unit

### Ca3Fe2Si4O14
Space group C2/c (No. 15), 92 atoms in the conventional cell
Cell: a = 16.863 Å, b = 7.622 Å, c = 9.987 Å, β = 123.62 °
Ca ×8 at 0.7009 0.5327 0.4633; neighbours 8 O at 2.23–2.89 Å
Ca ×4 at 0.5000 0.1585 0.7500; neighbours 6 O at 2.33–2.77 Å
Fe ×4 at 0.5000 0.7061 0.7500; neighbours 6 O at 1.90–2.15 Å
Fe ×4 at 0.5000 0.5000 0.0000; neighbours 6 O at 1.87–2.13 Å
Si ×8 at 0.3247 0.7910 0.3478; neighbours 4 O at 1.59–1.66 Å
Si ×8 at 0.8732 0.3405 0.8529; neighbours 4 O at 1.59–1.67 Å
O ×8 at 0.5868 0.7034 0.5002; neighbours 1 Si at 1.61 Å, 1 Fe at 2.13 Å, 2 Ca at 2.33–2.51 Å
O ×8 at 0.4293 0.4672 0.2768; neighbours 2 Fe at 1.87–1.90 Å, 1 Ca at 2.23 Å
O ×8 at 0.5529 0.0929 0.1880; neighbours 1 Si at 1.59 Å, 1 Fe at 2.03 Å, 1 Ca at 2.34 Å
O ×8 at 0.5980 0.3303 0.5052; neighbours 1 Si at 1.61 Å, 2 Fe at 2.08–2.15 Å, 1 Ca at 2.52 Å
O ×8 at 0.2767 0.2231 0.1795; neighbours 2 Si at 1.66 Å, 2 Ca at 2.65–2.89 Å
O ×8 at 0.6670 0.0054 0.5902; neighbours 2 Si at 1.65–1.67 Å, 1 Ca at 2.58 Å
O ×8 at 0.1812 0.2892 0.3169; neighbours 1 Si at 1.59 Å, 3 Ca at 2.35–2.77 Å
Volume 267.2 Å³ per formula unit, formation energy -68.73 eV per formula unit

### CaFe3Si2O9
Space group P2_1/c (No. 14), 60 atoms in the conventional cell
Cell: a = 5.745 Å, b = 6.697 Å, c = 20.467 Å, β = 98.21 °
Ca ×4 at 0.7318 0.0230 0.4567; neighbours 6 O at 2.25–2.59 Å
Fe ×4 at 0.9968 0.8909 0.1682; neighbours 5 O at 1.91–2.03 Å
Fe ×4 at 0.4686 0.5808 0.6613; neighbours 5 O at 1.90–2.01 Å
Fe ×4 at 0.8154 0.6121 0.8269; neighbours 6 O at 1.96–2.41 Å
Si ×4 at 0.6966 0.2562 0.0797; neighbours 4 O at 1.59–1.68 Å
Si ×4 at 0.6781 0.0026 0.7011; neighbours 4 O at 1.61–1.65 Å
O ×4 at 0.7223 0.0392 0.1167; neighbours 1 Si at 1.64 Å, 2 Fe at 2.00–2.03 Å
O ×4 at 0.5576 0.3903 0.1317; neighbours 2 Si at 1.65–1.68 Å, 1 Fe at 2.41 Å, 1 Ca at 2.44 Å
O ×4 at 0.7799 0.2907 0.8601; neighbours 3 Fe at 1.92–2.27 Å, 1 Ca at 2.39 Å
O ×4 at 0.7871 0.8996 0.8424; neighbours 3 Fe at 1.90–1.96 Å
O ×4 at 0.9399 0.3706 0.0721; neighbours 1 Si at 1.62 Å, 2 Ca at 2.29–2.59 Å, 1 Fe at 2.33 Å
O ×4 at 0.5193 0.2247 0.5130; neighbours 1 Si at 1.59 Å, 2 Ca at 2.25–2.34 Å
O ×4 at 0.5348 0.9710 0.2556; neighbours 1 Si at 1.62 Å, 2 Fe at 1.94–2.09 Å
O ×4 at 0.0778 0.6040 0.7674; neighbours 1 Si at 1.61 Å, 2 Fe at 2.02–2.07 Å
O ×4 at 0.7279 0.7783 0.6789; neighbours 1 Si at 1.61 Å, 2 Fe at 1.95–1.99 Å
Volume 194.9 Å³ per formula unit, formation energy -35.97 eV per formula unit

### CaFeSi4O10
Space group P4/ncc (No. 130), 64 atoms in the conventional cell, origin choice 2
Cell: a = 7.366 Å, c = 15.103 Å
Ca ×4 at 0.2500 0.7500 0.5000; neighbours 8 O at 2.35–2.68 Å
Fe ×4 at 0.2500 0.2500 0.5788; neighbours 4 O at 1.99 Å
Si ×16 at 0.9221 0.5024 0.6475; neighbours 4 O at 1.59–1.63 Å
O ×16 at 0.0012 0.3547 0.5815; neighbours 1 Si at 1.59 Å, 1 Fe at 1.99 Å, 1 Ca at 2.35 Å
O ×16 at 0.0000 0.2955 0.3729; neighbours 2 Si at 1.62 Å, 1 Ca at 2.68 Å
O ×8 at 0.4573 0.9573 0.2500; neighbours 2 Si at 1.61 Å
Volume 204.9 Å³ per formula unit, formation energy -48.51 eV per formula unit
Same arrangement of atoms: CaCrSi4O10, CaCoSi4O10, MgNiSi4O10, SrCrSi4O10